Relaxed crystal structures (calculated, ±5 kJ/mol per atom)

PbH6CNI3
Space group Pnma (No. 62), 48 atoms in the conventional cell
Cell: a = 8.438 Å, b = 12.606 Å, c = 8.943 Å
H ×8 at 0.9673 0.3207 0.6078
H ×8 at 0.9660 0.3158 0.3387
H ×4 at 0.1340 0.2500 0.5357
H ×4 at 0.8106 0.2500 0.4062
Pb ×4 at 0.0000 0.0000 0.0000
C ×4 at 0.5060 0.2500 0.9511
I ×8 at 0.3087 0.9690 0.8029
I ×4 at 0.0238 0.2500 0.9660
N ×4 at 0.5680 0.7500 0.8980
Volume 237.8 Å³ per formula unit, formation energy -462 kJ/mol

PbH6CNI3
Space group P1 (No. 1), 48 atoms in the conventional cell
Cell: a = 8.821 Å, b = 8.862 Å, c = 12.350 Å, α = 89.88 °, β = 90.00 °, γ = 87.93 °
H ×1 at 0.6019 0.0870 0.7503
H ×1 at 0.4172 0.0636 0.6956
H ×1 at 0.5427 0.9076 0.8905
H ×1 at 0.3721 0.8848 0.8388
H ×1 at 0.4144 0.0495 0.8907
H ×1 at 0.9480 0.5891 0.6921
H ×1 at 0.8938 0.4143 0.7497
H ×1 at 0.1247 0.6142 0.8386
H ×1 at 0.0786 0.4512 0.8920
H ×1 at 0.9523 0.5948 0.8883
H ×1 at 0.0996 0.5898 0.2508
H ×1 at 0.9158 0.5629 0.1954
H ×1 at 0.0431 0.4089 0.3906
H ×1 at 0.8733 0.3833 0.3386
H ×1 at 0.9126 0.5489 0.3907
H ×1 at 0.4409 0.0850 0.1939
H ×1 at 0.4056 0.9035 0.2492
H ×1 at 0.6177 0.1221 0.3395
H ×1 at 0.5863 0.9539 0.3910
H ×1 at 0.4489 0.0871 0.3897
H ×1 at 0.0547 0.4113 0.1949
H ×1 at 0.0807 0.4324 0.6975
H ×1 at 0.5532 0.9096 0.6946
H ×1 at 0.5883 0.9416 0.1958
Pb ×1 at 0.9912 0.0070 0.0186
Pb ×1 at 0.4910 0.5071 0.5181
Pb ×1 at 0.0044 0.9938 0.5184
Pb ×1 at 0.5042 0.4935 0.0180
C ×1 at 0.4895 0.9887 0.2380
C ×1 at 0.9862 0.4902 0.7381
C ×1 at 0.0109 0.5099 0.2387
C ×1 at 0.5116 0.0088 0.7385
I ×1 at 0.9336 0.0663 0.2624
I ×1 at 0.4334 0.5658 0.7623
I ×1 at 0.0620 0.9349 0.7625
I ×1 at 0.5620 0.4350 0.2623
I ×1 at 0.7481 0.2505 0.9416
I ×1 at 0.2483 0.7512 0.4415
I ×1 at 0.7479 0.7502 0.0052
I ×1 at 0.2476 0.2502 0.5055
I ×1 at 0.2478 0.7501 0.0545
I ×1 at 0.7477 0.2503 0.5546
I ×1 at 0.2480 0.2500 0.0048
I ×1 at 0.7482 0.7500 0.5045
N ×1 at 0.5384 0.0410 0.3463
N ×1 at 0.0384 0.5406 0.8460
N ×1 at 0.9569 0.4598 0.3464
N ×1 at 0.4571 0.9598 0.8463
Volume 241.2 Å³ per formula unit, formation energy -461 kJ/mol

PbH6CNI3
Space group Pm (No. 6), 12 atoms in the conventional cell
Cell: a = 6.299 Å, b = 6.228 Å, c = 6.313 Å, β = 92.58 °
H ×2 at 0.1731 0.6436 0.9999
H ×1 at 0.0502 0.5000 0.7826
H ×2 at 0.7907 0.3667 0.0222
H ×1 at 0.9024 0.5000 0.2230
Pb ×1 at 0.5208 0.0000 0.4876
C ×1 at 0.0851 0.5000 0.9527
I ×1 at 0.5576 0.0000 0.9834
I ×1 at 0.0399 0.0000 0.4395
I ×1 at 0.5581 0.5000 0.5214
N ×1 at 0.8803 0.5000 0.0615
Volume 247.4 Å³ per formula unit, formation energy -451 kJ/mol

* * *

Relaxed crystal structures (±0.05 eV/atom)

### Pb3H36C10N4I10
Space group Pc (No. 7), 126 atoms in the conventional cell
Cell: a = 25.738 Å, b = 8.852 Å, c = 8.731 Å, β = 98.83 °
H: neighbours 0 to 1 N at 1.02 Å, 0 to 1 C at 1.09 Å
Pb: neighbours 6 I at 3.01–3.40 Å
C: neighbours 2 to 3 H at 1.09 Å, 0 to 1 N at 1.49 Å, 0 to 2 C at 1.51 Å
I: neighbours 1 to 2 Pb at 3.01–3.40 Å
N: neighbours 3 H at 1.02 Å, 1 C at 1.49 Å
Volume 982.8 Å³ per formula unit, formation energy −0.328 eV/atom

---

### PbH5CN2I3
Space group Pm (No. 6), 12 atoms in the conventional cell
Cell: a = 6.220 Å, b = 6.323 Å, c = 6.510 Å, β = 90.10 °
H ×1 at 0.7285 0.5000 0.6982
H ×1 at 0.7296 0.5000 0.3100
H ×1 at 0.2967 0.5000 0.5023
H ×1 at 0.4764 0.5000 0.1979
H ×1 at 0.4749 0.5000 0.8086
Pb ×1 at 0.0520 0.0000 0.9608
C ×1 at 0.4708 0.5000 0.5031
I ×1 at 0.0385 0.0000 0.4994
I ×1 at 0.5558 0.0000 0.0093
I ×1 at 0.0734 0.5000 0.0032
N ×1 at 0.5679 0.5000 0.3259
N ×1 at 0.5670 0.5000 0.6812
Volume 256.0 Å³ per formula unit, formation energy −0.339 eV/atom